## Relaxed crystal structures (calculated, ±1.2 kcal/mol per atom)

### Rb5Sb4
Space group Cm (No. 8), 18 atoms in the conventional cell
Cell: a = 12.654 Å, b = 5.659 Å, c = 11.533 Å, β = 113.10 °
Rb ×2 at 0.2488 0.0000 0.6646; neighbours 6 Sb at 3.78–3.84 Å, 9 Rb at 4.16–4.75 Å
Rb ×2 at 0.7431 0.0000 0.3312; neighbours 6 Sb at 3.77–3.84 Å, 9 Rb at 4.11–4.75 Å
Rb ×2 at 0.1009 0.5000 0.8942; neighbours 7 Sb at 3.73–3.84 Å, 8 Rb at 4.19–4.73 Å
Rb ×2 at 0.8924 0.5000 0.1011; neighbours 7 Sb at 3.73–3.84 Å, 8 Rb at 4.18–4.75 Å
Rb ×2 at 0.9932 0.5000 0.4959; neighbours 4 Sb at 3.69 Å, 8 Rb at 4.11–4.28 Å
Sb ×2 at 0.9520 0.0000 0.6788; neighbours 1 Sb at 2.80 Å, 8 Rb at 3.69–3.84 Å
Sb ×2 at 0.0411 0.0000 0.3171; neighbours 1 Sb at 2.80 Å, 8 Rb at 3.69–3.84 Å
Sb ×2 at 0.3933 0.5000 0.8888; neighbours 2 Sb at 2.80–2.83 Å, 7 Rb at 3.73–3.84 Å
Sb ×2 at 0.6001 0.5000 0.1071; neighbours 2 Sb at 2.80–2.83 Å, 7 Rb at 3.73–3.84 Å
Volume 379.9 Å³ per formula unit, formation energy -104 kcal/mol

### Li3CuF5
Space group C2/c (No. 15), 36 atoms in the conventional cell
Cell: a = 10.633 Å, b = 5.731 Å, c = 6.840 Å, β = 108.92 °
Li ×8 at 0.7476 0.8021 0.3316; neighbours 4 F at 1.78–1.90 Å
Li ×4 at 0.0000 0.5145 0.2500; neighbours 3 F at 1.82–1.84 Å
Cu ×4 at 0.5000 0.5000 0.0000; neighbours 6 F at 1.87–2.35 Å
F ×8 at 0.6758 0.5919 0.1351; neighbours 2 Li at 1.78–1.83 Å, 1 Cu at 1.87 Å
F ×8 at 0.6122 0.8372 0.4532; neighbours 3 Li at 1.82–1.90 Å, 1 Cu at 2.35 Å
F ×4 at 0.5000 0.6647 0.7500; neighbours 1 Li at 1.84 Å, 2 Cu at 1.95 Å
Volume 98.6 Å³ per formula unit, formation energy -554 kcal/mol

### Al2Si3N2O10
Space group Fdd2 (No. 43), 136 atoms in the conventional cell
Cell: a = 19.950 Å, b = 20.025 Å, c = 6.747 Å
Al ×16 at 0.1824 0.3121 0.8172; neighbours 4 O at 1.69–1.80 Å
Si ×8 at 0.2500 0.2500 0.1873; neighbours 4 O at 1.59–1.63 Å
Si ×16 at 0.0686 0.4263 0.7906; neighbours 4 O at 1.57–1.64 Å
N ×16 at 0.1974 0.4438 0.3370
O ×16 at 0.2008 0.2944 0.0564; neighbours 1 Si at 1.59 Å, 1 Al at 1.69 Å
O ×16 at 0.1218 0.3692 0.7707; neighbours 1 Si at 1.57 Å, 1 Al at 1.69 Å
O ×16 at 0.1603 0.2367 0.6907; neighbours 1 Si at 1.63 Å, 1 Al at 1.79 Å
O ×16 at 0.0071 0.4094 0.9440; neighbours 1 Si at 1.64 Å, 1 Al at 1.80 Å
O ×16 at 0.0440 0.4514 0.5802; neighbours 2 Si at 1.58–1.63 Å
Volume 336.9 Å³ per formula unit, formation energy -723 kcal/mol